Mixtures of solids and their lowest-energy products at 0 K (computed)

5 EuBr3 + 2 Pr = 5 EuBr2 + Pr2Br5
Formation energies (eV): EuBr3 -7.607; Pr 0.000; EuBr2 -7.249; Pr2Br5 -14.676.
ΔE = 5×(-7.249) + 1×(-14.676) − 5×(-7.607) − 2×(0.000) ≈ -12.89 ± 0.4 eV

OsS2 + 4 Cu = Os + 2 Cu2S
Formation energies (eV): OsS2 -1.44; Cu 0.00; Os 0.00; Cu2S -0.83.
ΔE = 1×(0.00) + 2×(-0.83) − 1×(-1.44) − 4×(0.00) = -0.22 ± 0.2 eV

LiCl + Pr: no products of lower energy found

---

EuBr2 + MnBr2: no products of lower energy found
LuN + Mg3N2: no products of lower energy found
CsCl + Sr: no products of lower energy found
SnTe + Pb ⟶ Sn + PbTe   −11 ± 11 kJ/mol
Bi2O3 + NiO: no products of lower energy found
AgBr + DyBr3: no products of lower energy found
TcF4 + 2 Co ⟶ Tc + 2 CoF2   −365 ± 13 kJ/mol
2 PBr3 + 3 SnBr2 ⟶ 2 P + 3 SnBr4   −72 ± 30 kJ/mol

---

EuBr2 + BaBr2: no products of lower energy found
YCl3 + BeCl2: no products of lower energy found